Crystal structures (computed, ±0.05 eV/atom)

ZnC2S2O2F2
Space group C2 (No. 5), 18 atoms in the conventional cell
Cell: a = 9.306 Å, b = 3.913 Å, c = 7.928 Å, β = 109.92 °
Zn ×2 at 0.5000 0.3282 0.0000; neighbours 2 C at 2.02 Å, 2 O at 2.06 Å
C ×4 at 0.6625 0.4935 0.2263; neighbours 1 F at 1.36 Å, 1 S at 1.64 Å, 1 Zn at 2.02 Å
S ×4 at 0.3454 0.0599 0.2696; neighbours 1 O at 1.53 Å, 1 C at 1.64 Å
O ×4 at 0.3830 0.9814 0.1006; neighbours 1 S at 1.53 Å, 1 Zn at 2.06 Å
F ×4 at 0.6277 0.5499 0.3766; neighbours 1 C at 1.36 Å
Volume 135.7 Å³ per formula unit, formation energy -0.538 eV/atom

MnNi2Al
Space group Fm-3m (No. 225), 16 atoms in the conventional cell
Cell: a = 5.791 Å
Mn ×4 at 0.0000 0.0000 0.5000; neighbours 8 Ni at 2.51 Å, 6 Al at 2.90 Å
Al ×4 at 0.0000 0.5000 0.5000; neighbours 8 Ni at 2.51 Å, 6 Mn at 2.90 Å
Ni ×8 at 0.7500 0.2500 0.2500; neighbours 4 Al at 2.51 Å, 4 Mn at 2.51 Å, 6 Ni at 2.90 Å
Volume 48.5 Å³ per formula unit, formation energy -0.451 eV/atom
Same arrangement of atoms: CaPd2Cd, MgWRu2, ScCu2Cd, LiScTl2